# Reactions of solids, 0 K (calculated)

3 AgCl + LaBr3 → 3 AgBr + LaCl3   -90 ± 7 kJ/mol
K2S + ZnCl2 → 2 KCl + ZnS   -293 ± 13 kJ/mol
BeSe + SrCl2 → BeCl2 + SrSe   80 ± 14 kJ/mol
2 LiCl + CdF2 → 2 LiF + CdCl2   -109 ± 5 kJ/mol
2 AgI + CdS → Ag2S + CdI2   44 ± 13 kJ/mol
2 NaI + Cs2Te → Na2Te + 2 CsI   -83 ± 20 kJ/mol
BaS + ZnBr2 → BaBr2 + ZnS   -156 ± 11 kJ/mol
YBr3 + GdCl3 → YCl3 + GdBr3   21 ± 6 kJ/mol

* * *

4 YN + 3 HfSe2 = 2 Y2Se3 + Hf3N4   -117 ± 13 kcal/mol
2 Lu2Se3 + 3 ZrS2 = 2 Lu2S3 + 3 ZrSe2   -4 ± 13 kcal/mol
4 LuBr3 + 3 ZrO2 = 2 Lu2O3 + 3 ZrBr4   107 ± 10 kcal/mol
Li2Te + BeCl2 = 2 LiCl + BeTe   -19 ± 4 kcal/mol
3 Ag2S + 2 ScBr3 = 6 AgBr + Sc2S3   -29 ± 9 kcal/mol
3 Cs2O + 2 NdI3 = 6 CsI + Nd2O3   -404 ± 7 kcal/mol

* * *

Nd2S3 + 2 LuI3 = 2 NdI3 + Lu2S3   -32 ± 30 kJ/mol
Na3N + AlBr3 = 3 NaBr + AlN   -961 ± 30 kJ/mol

* * *

2 AgCl + CaBr2 = 2 AgBr + CaCl2   -15 ± 1.2 kcal/mol
BeTe + ZnSe = BeSe + ZnTe   -8 ± 3 kcal/mol
6 NaI + Al2Se3 = 3 Na2Se + 2 AlI3   129 ± 12 kcal/mol
3 CdSe + Nd2O3 = 3 CdO + Nd2Se3   98 ± 8 kcal/mol
2 Rb2Se + ZrI4 = 4 RbI + ZrSe2   -132 ± 8 kcal/mol
2 Li3N + 3 ZnBr2 = 6 LiBr + Zn3N2   -190 ± 13 kcal/mol
2 BeS + HfF4 = 2 BeF2 + HfS2   -31 ± 5 kcal/mol
3 BeI2 + Nd2Se3 = 3 BeSe + 2 NdI3   -25 ± 10 kcal/mol
Rb2S + ZnBr2 = 2 RbBr + ZnS   -74 ± 3 kcal/mol
Li3N + AlI3 = 3 LiI + AlN   -158 ± 6 kcal/mol

* * *

Li2S + ZnF2 -> 2 LiF + ZnS   -222 ± 13 kJ/mol
6 BeSe + Hf3N4 -> 2 Be3N2 + 3 HfSe2   -125 ± 60 kJ/mol
3 ZnTe + 2 ScN -> Zn3N2 + Sc2Te3   462 ± 30 kJ/mol
2 ZnSe + HfTe2 -> 2 ZnTe + HfSe2   -36 ± 20 kJ/mol
BeTe + ZnF2 -> BeF2 + ZnTe   -272 ± 14 kJ/mol
2 RbCl + CaSe -> Rb2Se + CaCl2   156 ± 17 kJ/mol
3 BeS + 2 AlCl3 -> 3 BeCl2 + Al2S3   54 ± 30 kJ/mol
3 ZnO + Nd2Te3 -> 3 ZnTe + Nd2O3   -270 ± 30 kJ/mol

* * *

2 BaSe + ZrF4 ⟶ 2 BaF2 + ZrSe2   -25 ± 30 kJ/mol
3 SrS + Lu2Te3 ⟶ 3 SrTe + Lu2S3   -98 ± 30 kJ/mol
6 CsF + La2Se3 ⟶ 3 Cs2Se + 2 LaF3   -128 ± 50 kJ/mol
3 BeS + 2 ScI3 ⟶ 3 BeI2 + Sc2S3   77 ± 30 kJ/mol